Relaxed crystal structure (computed, machine-learned potential, ±1.2 kcal/mol per atom)

DyAu6
Space group P4_2/ncm (No. 138), 56 atoms in the conventional cell, origin choice 2
Cell: a = 10.266 Å, c = 9.665 Å
Dy ×8 at 0.5745 0.5745 0.7872; neighbours 16 Au at 2.97–3.72 Å, 1 Dy at 4.65 Å
Au ×16 at 0.1808 0.5132 0.4207; neighbours 9 Au at 2.73–3.37 Å, 3 Dy at 2.99–3.34 Å
Au ×16 at 0.1233 0.8003 0.3552; neighbours 10 Au at 2.73–3.07 Å, 2 Dy at 3.15–3.17 Å
Au ×8 at 0.6481 0.6481 0.3218; neighbours 8 Au at 2.75–2.96 Å, 3 Dy at 2.97–3.40 Å
Au ×4 at 0.7500 0.7500 0.0683; neighbours 8 Au at 2.80–2.86 Å, 4 Dy at 3.31–3.72 Å
Au ×4 at 0.5000 0.5000 0.5000; neighbours 10 Au at 2.75–3.37 Å, 2 Dy at 2.98 Å
Volume 127.3 Å³ per formula unit, formation energy -66 kcal/mol
Same arrangement of atoms: TbAu6, HoAu6

---

Relaxed crystal structures (±5 kJ/mol per atom)

Mg3Mn
Space group P2_1/m (No. 11), 8 atoms in the conventional cell
Cell: a = 4.856 Å, b = 4.811 Å, c = 8.526 Å, β = 105.45 °
Mg ×2; neighbours 2 Mn at 2.80 Å, 9 Mg at 3.11–3.44 Å
Mg ×2; neighbours 3 Mn at 2.86–3.35 Å, 9 Mg at 3.01–3.44 Å
Mg ×2; neighbours 4 Mn at 2.90–2.98 Å, 6 Mg at 3.11–3.48 Å
Mn ×2; neighbours 9 Mg at 2.80–3.35 Å
Volume 96.0 Å³ per formula unit, formation energy 124 kJ/mol

MgCo4Fe2O8
Space group C2 (No. 5), 30 atoms in the conventional cell
Cell: a = 8.321 Å, b = 9.023 Å, c = 5.879 Å, β = 133.66 °
Mg ×2; neighbours 4 O at 1.92–1.99 Å
Fe ×4; neighbours 6 O at 1.99–2.10 Å
Co ×4; neighbours 5 O at 1.95–2.22 Å, 1 Co at 2.54 Å
Co ×2; neighbours 4 O at 1.92–2.09 Å
Co ×2; neighbours 4 O at 1.99–2.02 Å
O ×4; neighbours 3 Co at 1.99–2.22 Å, 1 Mg at 1.99 Å, 1 Fe at 2.10 Å
O ×4; neighbours 2 Co at 1.95–2.02 Å, 2 Fe at 2.05–2.10 Å
O ×4; neighbours 1 Mg at 1.92 Å, 2 Fe at 2.03–2.05 Å, 1 Co at 2.09 Å
O ×4; neighbours 3 Co at 1.92–1.97 Å, 1 Fe at 1.99 Å
Volume 159.7 Å³ per formula unit, formation energy -2133 kJ/mol

MgFe6Ge6
Space group P6/mmm (No. 191), 13 atoms in the conventional cell
Cell: a = 5.031 Å, c = 8.034 Å
Mg ×1; neighbours 8 Ge at 2.74–2.90 Å, 12 Fe at 3.22 Å
Fe ×6; neighbours 6 Ge at 2.48–2.62 Å, 4 Fe at 2.52 Å, 2 Mg at 3.22 Å
Ge ×2; neighbours 1 Ge at 2.55 Å, 6 Fe at 2.62 Å, 1 Mg at 2.74 Å
Ge ×2; neighbours 6 Fe at 2.48 Å, 3 Mg at 2.90 Å
Ge ×2; neighbours 6 Fe at 2.48 Å
Volume 176.1 Å³ per formula unit, formation energy -142 kJ/mol
Same arrangement of atoms: HoMn6Ge6, TmCo6Ge6, DyMn6Ge6, LuCo6Ge6

BaLa2Cr2TiO9
Space group Cmmm (No. 65), 30 atoms in the conventional cell
Cell: a = 5.541 Å, b = 16.463 Å, c = 3.898 Å
Ba ×2; neighbours 12 O at 2.77–2.86 Å
La ×4; neighbours 12 O at 2.56–2.81 Å
Ti ×2; neighbours 6 O at 1.94 Å
Cr ×4; neighbours 6 O at 1.95–1.97 Å
O ×2; neighbours 2 Ti at 1.95 Å, 2 Ba at 2.77 Å, 2 La at 2.81 Å
O ×4; neighbours 2 Cr at 1.95 Å, 4 La at 2.72 Å
O ×4; neighbours 2 Cr at 1.95 Å, 3 La at 2.56–2.77 Å, 1 Ba at 2.86 Å
O ×8; neighbours 1 Ti at 1.94 Å, 1 Cr at 1.97 Å, 2 La at 2.73 Å, 2 Ba at 2.82 Å
Volume 177.8 Å³ per formula unit, formation energy -4691 kJ/mol

CsRbMnF6
Space group F-43m (No. 216), 36 atoms in the conventional cell
Cell: a = 8.647 Å
Cs ×4; neighbours 12 F at 3.08 Å
Rb ×4; neighbours 12 F at 3.08 Å
Mn ×4; neighbours 6 F at 1.80 Å
F ×24; neighbours 1 Mn at 1.80 Å, 2 Cs at 3.08 Å, 2 Rb at 3.08 Å
Volume 161.6 Å³ per formula unit, formation energy -2482 kJ/mol

TaSe2
Space group R-3m (No. 166), 9 atoms in the conventional cell
Cell: a = 3.460 Å, c = 19.000 Å
Ta ×3; neighbours 6 Se at 2.59 Å
Se ×6; neighbours 3 Ta at 2.59 Å
Volume 65.7 Å³ per formula unit, formation energy -263 kJ/mol
Same arrangement of atoms: TaS2, Na2Cl, VS2, MoS2

LaCdHg2
Space group Fm-3m (No. 225), 16 atoms in the conventional cell
Cell: a = 7.288 Å
La ×4; neighbours 8 Hg at 3.16 Å, 6 Cd at 3.64 Å, 12 La at 5.15 Å
Cd ×4; neighbours 8 Hg at 3.16 Å, 6 La at 3.64 Å
Hg ×8; neighbours 4 Cd at 3.16 Å, 4 La at 3.16 Å
Volume 96.8 Å³ per formula unit, formation energy -214 kJ/mol
Same arrangement of atoms: NaPrAu2, Be2TiIr, PaNi2Sb, PrAu2Sn

La4Ti3O12
Space group R-3 (No. 148), 57 atoms in the conventional cell
Cell: a = 5.535 Å, c = 26.021 Å
La ×6; neighbours 12 O at 2.43–3.14 Å
La ×6; neighbours 12 O at 2.46–3.08 Å
Ti ×3; neighbours 6 O at 1.95 Å
Ti ×6; neighbours 6 O at 1.85–2.09 Å
O ×18; neighbours 1 Ti at 1.85 Å, 4 La at 2.43–3.14 Å
O ×18; neighbours 2 Ti at 1.95–2.09 Å, 4 La at 2.46–3.08 Å
Volume 230.2 Å³ per formula unit, formation energy -6713 kJ/mol